Crystal structures (computed, ±0.7 kcal/mol per atom)

ScTa3P6O24
Space group P3 (No. 143), 102 atoms in the conventional cell
Cell: a = 8.660 Å, c = 22.313 Å
Sc ×1 at 0.3333 0.6667 0.3592; neighbours 6 O at 2.05–2.07 Å
Sc ×1 at 0.0000 0.0000 0.6925; neighbours 6 O at 2.06 Å
Sc ×1 at 0.0000 0.0000 0.1921; neighbours 6 O at 2.00–2.10 Å
Ta ×1 at 0.3333 0.6667 0.8585; neighbours 6 O at 1.93–1.97 Å
Ta ×1 at 0.3333 0.6667 0.6411; neighbours 6 O at 1.92–2.00 Å
Ta ×1 at 0.3333 0.6667 0.1474; neighbours 6 O at 1.91–2.03 Å
Ta ×1 at 0.0000 0.0000 0.9767; neighbours 6 O at 1.94–1.99 Å
Ta ×1 at 0.0000 0.0000 0.4754; neighbours 6 O at 1.91–2.01 Å
Ta ×1 at 0.6667 0.3333 0.0234; neighbours 6 O at 1.90–2.01 Å
Ta ×1 at 0.6667 0.3333 0.5250; neighbours 6 O at 1.93–1.96 Å
Ta ×1 at 0.6667 0.3333 0.3095; neighbours 6 O at 1.92–2.01 Å
Ta ×1 at 0.6667 0.3333 0.8047; neighbours 6 O at 1.91–2.00 Å
P ×3 at 0.6163 0.6645 0.2524; neighbours 4 O at 1.49–1.58 Å
P ×3 at 0.6115 0.9470 0.7499; neighbours 4 O at 1.48–1.55 Å
P ×3 at 0.2840 0.0038 0.5855; neighbours 4 O at 1.49–1.56 Å
P ×3 at 0.2807 0.2881 0.0821; neighbours 4 O at 1.47–1.57 Å
P ×3 at 0.9475 0.3287 0.9145; neighbours 4 O at 1.51–1.53 Å
P ×3 at 0.9432 0.6160 0.4172; neighbours 4 O at 1.48–1.55 Å
O ×3 at 0.5412 0.7132 0.3041; neighbours 1 P at 1.49 Å, 1 Sc at 2.05 Å
O ×3 at 0.5137 0.8474 0.8076; neighbours 1 P at 1.54 Å, 1 Ta at 1.93 Å
O ×3 at 0.1328 0.6184 0.6968; neighbours 1 P at 1.52 Å, 1 Ta at 2.00 Å
O ×3 at 0.1343 0.5028 0.1948; neighbours 1 P at 1.58 Å, 1 Ta at 1.91 Å
O ×3 at 0.2150 0.0513 0.6393; neighbours 1 P at 1.49 Å, 1 Sc at 2.06 Å
O ×3 at 0.2076 0.1691 0.1342; neighbours 1 P at 1.47 Å, 1 Sc at 2.10 Å
O ×3 at 0.7976 0.9621 0.0248; neighbours 1 P at 1.57 Å, 1 Ta at 1.94 Å
O ×3 at 0.8045 0.8270 0.5293; neighbours 1 P at 1.53 Å, 1 Ta at 2.01 Å
O ×3 at 0.8630 0.3636 0.9683; neighbours 1 P at 1.51 Å, 1 Ta at 2.01 Å
O ×3 at 0.8472 0.5151 0.4748; neighbours 1 P at 1.54 Å, 1 Ta at 1.93 Å
O ×3 at 0.4621 0.2752 0.3649; neighbours 1 P at 1.53 Å, 1 Ta at 2.01 Å
O ×3 at 0.4703 0.1611 0.8584; neighbours 1 P at 1.52 Å, 1 Ta at 2.00 Å
O ×3 at 0.3862 0.4983 0.4101; neighbours 1 P at 1.48 Å, 1 Sc at 2.07 Å
O ×3 at 0.3477 0.8620 0.9076; neighbours 1 P at 1.53 Å, 1 Ta at 1.97 Å
O ×3 at 0.2857 0.8263 0.5957; neighbours 1 P at 1.56 Å, 1 Ta at 1.92 Å
O ×3 at 0.3026 0.4718 0.0901; neighbours 1 P at 1.52 Å, 1 Ta at 2.03 Å
O ×3 at 0.0535 0.8350 0.7448; neighbours 1 P at 1.48 Å, 1 Sc at 2.07 Å
O ×3 at 0.9957 0.1959 0.2386; neighbours 1 P at 1.49 Å, 1 Sc at 2.00 Å
O ×3 at 0.9572 0.1592 0.9237; neighbours 1 P at 1.52 Å, 1 Ta at 1.99 Å
O ×3 at 0.9774 0.8075 0.4272; neighbours 1 P at 1.55 Å, 1 Ta at 1.91 Å
O ×3 at 0.6868 0.1547 0.0664; neighbours 1 P at 1.56 Å, 1 Ta at 1.90 Å
O ×3 at 0.6681 0.5215 0.5743; neighbours 1 P at 1.53 Å, 1 Ta at 1.96 Å
O ×3 at 0.6043 0.4805 0.2631; neighbours 1 P at 1.56 Å, 1 Ta at 1.92 Å
O ×3 at 0.6428 0.1385 0.7577; neighbours 1 P at 1.55 Å, 1 Ta at 1.91 Å
Volume 483.0 Å³ per formula unit, formation energy -2234 kcal/mol

P4Se3O6
Space group P2_1/c (No. 14), 52 atoms in the conventional cell
Cell: a = 12.682 Å, b = 8.405 Å, c = 9.572 Å, β = 90.67 °
P ×4 at 0.2992 0.5675 0.6143; neighbours 3 O at 1.66 Å
P ×4 at 0.6323 0.4757 0.6714; neighbours 3 O at 1.59–1.61 Å, 1 Se at 2.02 Å
P ×4 at 0.8490 0.4067 0.6194; neighbours 3 O at 1.60–1.62 Å, 1 Se at 2.01 Å
P ×4 at 0.2366 0.2105 0.9536; neighbours 3 O at 1.59–1.62 Å, 1 Se at 2.02 Å
Se ×4 at 0.9761 0.2927 0.6968; neighbours 1 P at 2.01 Å
Se ×4 at 0.4848 0.9392 0.6910; neighbours 1 P at 2.02 Å
Se ×4 at 0.2025 0.4446 0.9632; neighbours 1 P at 2.02 Å
O ×4 at 0.1952 0.8567 0.0313; neighbours 2 P at 1.60–1.66 Å
O ×4 at 0.2695 0.1235 0.0955; neighbours 2 P at 1.59–1.66 Å
O ×4 at 0.3856 0.9173 0.9856; neighbours 2 P at 1.59–1.66 Å
O ×4 at 0.6688 0.8423 0.1481; neighbours 2 P at 1.61 Å
O ×4 at 0.2571 0.8923 0.7886; neighbours 2 P at 1.61 Å
O ×4 at 0.1427 0.0978 0.8960; neighbours 2 P at 1.61 Å
Volume 255.1 Å³ per formula unit, formation energy -416 kcal/mol